Crystal structures (calculated, ±0.03 eV per atom)

NaMgZr3P3S3O24
Space group P1 (No. 1), 105 atoms in the conventional cell
Cell: a = 8.751 Å, b = 8.772 Å, c = 22.483 Å, α = 89.86 °, β = 89.97 °, γ = 60.10 °
Na: neighbours 6 O at 2.34–2.72 Å
Mg: neighbours 6 O at 1.94–2.19 Å
Zr: neighbours 6 O at 1.97–2.18 Å
P: neighbours 4 O at 1.48–1.55 Å
S: neighbours 4 O at 1.43–1.49 Å
O: neighbours 0 to 1 S at 1.43–1.49 Å, 0 to 1 Zr at 1.97–2.18 Å, 0 to 1 P at 1.48–1.55 Å, 0 to 1 Mg at 1.94–2.19 Å, 0 to 1 Na at 2.34–2.72 Å
Volume 498.7 Å³ per formula unit, formation energy -91.71 eV per formula unit

Na4MgScP3O12
Space group R3c (No. 161), 126 atoms in the conventional cell
Cell: a = 8.968 Å, c = 21.301 Å
Na ×18; neighbours 7 O at 2.44–3.00 Å
Na ×6; neighbours 6 O at 2.36–2.43 Å
Mg ×6; neighbours 6 O at 2.03–2.13 Å
Sc ×6; neighbours 6 O at 2.04–2.12 Å
P ×18; neighbours 4 O at 1.52–1.55 Å
O ×18; neighbours 1 P at 1.52 Å, 1 Mg at 2.03 Å, 1 Na at 2.44 Å
O ×18; neighbours 1 P at 1.54 Å, 1 Sc at 2.04 Å, 2 Na at 2.63–3.00 Å
O ×18; neighbours 1 P at 1.53 Å, 1 Mg at 2.13 Å, 3 Na at 2.36–2.46 Å
O ×18; neighbours 1 P at 1.55 Å, 1 Sc at 2.12 Å, 3 Na at 2.43–2.55 Å
Volume 247.3 Å³ per formula unit, formation energy -60.14 eV per formula unit
Same arrangement of atoms: Na4CaScP3O12, Na4ZnScP3O12, Na4MgInP3O12, Na4GaTaSi3O12

Na7MgSc3P6O24
Space group P1 (No. 1), 123 atoms in the conventional cell
Cell: a = 8.930 Å, b = 8.932 Å, c = 21.623 Å, α = 89.59 °, β = 89.56 °, γ = 60.17 °
Na: neighbours 6 to 8 O at 2.32–3.04 Å
Mg: neighbours 6 O at 2.01–2.17 Å
Sc: neighbours 6 O at 1.98–2.17 Å
P: neighbours 4 O at 1.51–1.56 Å
O: neighbours 1 P at 1.51–1.56 Å, 0 to 1 Mg at 2.01–2.17 Å, 0 to 3 Na at 2.32–3.04 Å, 0 to 1 Sc at 1.98–2.17 Å
Volume 498.7 Å³ per formula unit, formation energy -120.30 eV per formula unit

Na7Mg2Sn2SiP5O24
Space group P1 (No. 1), 123 atoms in the conventional cell
Cell: a = 8.863 Å, b = 8.865 Å, c = 21.564 Å, α = 89.99 °, β = 89.79 °, γ = 60.05 °
Na: neighbours 6 to 8 O at 2.29–3.05 Å
Mg: neighbours 6 O at 1.94–2.24 Å
Si: neighbours 4 O at 1.58–1.66 Å
Sn: neighbours 6 O at 1.97–2.09 Å
P: neighbours 4 O at 1.49–1.58 Å
O: neighbours 0 to 1 P at 1.49–1.58 Å, 0 to 1 Sn at 1.97–2.09 Å, 1 to 3 Na at 2.29–3.05 Å, 0 to 1 Si at 1.58–1.66 Å, 0 to 1 Mg at 1.94–2.24 Å
Volume 489.3 Å³ per formula unit, formation energy -105.96 eV per formula unit


Crystal structures (±3 kJ/mol per atom)

Na7MgSn3Si3P3O24
Space group P1 (No. 1), 123 atoms in the conventional cell
Cell: a = 8.875 Å, b = 8.885 Å, c = 21.795 Å, α = 90.00 °, β = 90.36 °, γ = 119.89 °
Na: neighbours 5 to 9 O at 2.22–3.04 Å
Mg: neighbours 6 O at 1.97–2.23 Å
Si: neighbours 4 O at 1.57–1.66 Å
Sn: neighbours 6 O at 1.94–2.18 Å
P: neighbours 4 O at 1.49–1.57 Å
O: neighbours 0 to 1 P at 1.49–1.57 Å, 0 to 1 Mg at 1.97–2.23 Å, 1 to 3 Na at 2.22–3.04 Å, 0 to 1 Sn at 1.94–2.18 Å, 0 to 1 Si at 1.57–1.66 Å
Volume 496.7 Å³ per formula unit, formation energy -10106 kJ/mol

Na5MgSn3SiP5O24
Space group P1 (No. 1), 117 atoms in the conventional cell
Cell: a = 8.749 Å, b = 8.764 Å, c = 21.936 Å, α = 89.99 °, β = 89.93 °, γ = 60.08 °
Na: neighbours 6 to 8 O at 2.25–3.04 Å
Mg: neighbours 6 O at 1.96–2.28 Å
Si: neighbours 4 O at 1.59–1.65 Å
Sn: neighbours 6 O at 1.94–2.13 Å
P: neighbours 4 O at 1.48–1.58 Å
O: neighbours 0 to 1 P at 1.48–1.58 Å, 0 to 1 Mg at 1.96–2.28 Å, 0 to 3 Na at 2.25–3.04 Å, 0 to 1 Sn at 1.94–2.13 Å, 0 to 1 Si at 1.59–1.65 Å
Volume 485.9 Å³ per formula unit, formation energy -9435 kJ/mol

Na8MgSn3Si4P2O24
Space group P1 (No. 1), 126 atoms in the conventional cell
Cell: a = 8.965 Å, b = 8.966 Å, c = 21.659 Å, α = 89.88 °, β = 89.98 °, γ = 60.05 °
Na: neighbours 6 to 8 O at 2.27–3.03 Å
Mg: neighbours 6 O at 1.96–2.30 Å
Si: neighbours 4 O at 1.58–1.65 Å
Sn: neighbours 6 O at 1.96–2.15 Å
P: neighbours 4 O at 1.50–1.58 Å
O: neighbours 0 to 1 P at 1.50–1.58 Å, 0 to 1 Mg at 1.96–2.30 Å, 0 to 3 Na at 2.27–3.03 Å, 0 to 1 Sn at 1.96–2.15 Å, 0 to 1 Si at 1.58–1.65 Å
Volume 502.8 Å³ per formula unit, formation energy -10431 kJ/mol

Na5Mg2Ta2SiP5O24
Space group P1 (No. 1), 117 atoms in the conventional cell
Cell: a = 8.756 Å, b = 8.777 Å, c = 21.932 Å, α = 90.34 °, β = 90.44 °, γ = 119.86 °
Na: neighbours 6 to 8 O at 2.19–3.05 Å
Mg: neighbours 6 O at 1.92–2.22 Å
Ta: neighbours 6 O at 1.89–2.11 Å
Si: neighbours 4 O at 1.56–1.70 Å
P: neighbours 4 O at 1.47–1.61 Å
O: neighbours 0 to 1 P at 1.47–1.61 Å, 0 to 1 Ta at 1.89–2.11 Å, 0 to 1 Mg at 1.92–2.22 Å, 0 to 3 Na at 2.19–3.05 Å, 0 to 1 Si at 1.56–1.70 Å
Volume 487.2 Å³ per formula unit, formation energy -10407 kJ/mol

Na6Mg2Ta4Si3P6O36
Space group Cc (No. 9), 228 atoms in the conventional cell
Cell: a = 15.192 Å, b = 8.723 Å, c = 22.088 Å, β = 90.08 °
Na ×4 at 0.5038 0.1241 0.2291
Na ×4 at 0.8163 0.1933 0.2383
Na ×4 at 0.6609 0.6260 0.9149
Na ×4 at 0.9871 0.0021 0.4964
Na ×4 at 0.8343 0.4830 0.8259
Na ×4 at 0.7390 0.8897 0.1555
Mg ×4 at 0.9986 0.9996 0.3608
Mg ×4 at 0.8259 0.4962 0.6828
Ta ×4 at 0.5003 0.4964 0.6456
Ta ×4 at 0.8337 0.4893 0.9785
Ta ×4 at 0.6618 0.9974 0.0232
Ta ×4 at 0.6627 0.9978 0.3126
Si ×4 at 0.6876 0.3660 0.5796
Si ×4 at 0.8302 0.7947 0.5879
Si ×4 at 0.5160 0.8563 0.9143
P ×4 at 0.8597 0.8538 0.2560
P ×4 at 0.5026 0.7843 0.2538
P ×4 at 0.6450 0.3609 0.2575
P ×4 at 0.9730 0.3590 0.5852
P ×4 at 0.6670 0.2891 0.9204
P ×4 at 0.8100 0.8521 0.9176
O ×4 at 0.9120 0.8872 0.3111
O ×4 at 0.9984 0.1839 0.3076
O ×4 at 0.6071 0.4067 0.3173
O ×4 at 0.5767 0.6163 0.7052
O ×4 at 0.5139 0.3139 0.6947
O ×4 at 0.8951 0.0590 0.6987
O ×4 at 0.7538 0.3615 0.6337
O ×4 at 0.8129 0.7008 0.6465
O ×4 at 0.9418 0.4436 0.6394
O ×4 at 0.9152 0.6107 0.0280
O ×4 at 0.8417 0.3151 0.0267
O ×4 at 0.7269 0.5680 0.0159
O ×4 at 0.5771 0.9360 0.9656
O ×4 at 0.6771 0.1937 0.9773
O ×4 at 0.7562 0.9042 0.9724
O ×4 at 0.7520 0.1111 0.3605
O ×4 at 0.6711 0.8213 0.3649
O ×4 at 0.5630 0.0812 0.3509
O ×4 at 0.8981 0.0754 0.4164
O ×4 at 0.5858 0.6147 0.4207
O ×4 at 0.5171 0.3225 0.4215
O ×4 at 0.5966 0.4609 0.5937
O ×4 at 0.9225 0.8938 0.5912
O ×4 at 0.9735 0.1844 0.5953
O ×4 at 0.7341 0.5695 0.7467
O ×4 at 0.9234 0.6114 0.7481
O ×4 at 0.8544 0.3155 0.7433
O ×4 at 0.9197 0.4358 0.9177
O ×4 at 0.7498 0.3921 0.9153
O ×4 at 0.8135 0.6756 0.9185
O ×4 at 0.5684 0.0960 0.0708
O ×4 at 0.7536 0.0773 0.0768
O ×4 at 0.6554 0.8116 0.0680
O ×4 at 0.7646 0.9254 0.2603
O ×4 at 0.5873 0.8889 0.2537
O ×4 at 0.6586 0.1791 0.2565
Volume 731.8 Å³ per formula unit, formation energy -15552 kJ/mol

Na9Mg2Ta4Si6P3O36
Space group P1 (No. 1), 360 atoms in the conventional cell
Cell: a = 8.896 Å, b = 21.965 Å, c = 23.453 Å, α = 89.98 °, β = 79.15 °, γ = 89.75 °
Na: neighbours 5 to 8 O at 2.21–3.04 Å
Mg: neighbours 6 O at 1.89–2.35 Å
Ta: neighbours 6 O at 1.85–2.13 Å
Si: neighbours 4 O at 1.56–1.69 Å
P: neighbours 4 O at 1.48–1.59 Å
O: neighbours 0 to 1 P at 1.48–1.59 Å, 0 to 1 Mg at 1.89–2.35 Å, 0 to 3 Na at 2.21–3.04 Å, 0 to 1 Si at 1.56–1.69 Å, 0 to 1 Ta at 1.85–2.13 Å
Volume 750.1 Å³ per formula unit, formation energy -16613 kJ/mol